Crystal structures (calculated, ±6 kJ/mol per atom)

HfNCl
Space group R-3m (No. 166), 18 atoms in the conventional cell
Cell: a = 3.568 Å, c = 27.600 Å
Hf ×6 at 0.0000 0.0000 0.1195
N ×6 at 0.0000 0.0000 0.1977
Cl ×6 at 0.3333 0.6667 0.0546
Volume 50.7 Å³ per formula unit, formation energy -594 kJ/mol

---

UH8O8
Space group C2/c (No. 15), 68 atoms in the conventional cell
Cell: a = 13.918 Å, b = 6.726 Å, c = 8.455 Å, β = 122.85 °
U ×4 at 0.0000 0.0000 0.0000
H ×8 at 0.2548 0.0385 0.3101
H ×8 at 0.2549 0.0332 0.1246
H ×8 at 0.9011 0.5795 0.0728
H ×8 at 0.8824 0.3586 0.1057
O ×8 at 0.0625 0.1177 0.3057
O ×8 at 0.0128 0.7505 0.0846
O ×8 at 0.2049 0.0483 0.1725
O ×8 at 0.8424 0.4833 0.0480
Volume 166.2 Å³ per formula unit, formation energy -2522 kJ/mol

---

MnNb4C2S4
Space group P2/m (No. 10), 11 atoms in the conventional cell
Cell: a = 5.742 Å, b = 3.329 Å, c = 8.989 Å, β = 102.05 °
Mn ×1 at 0.5000 0.0000 0.0000
Nb ×2 at 0.8668 0.5000 0.6283
Nb ×2 at 0.3845 0.0000 0.6283
C ×1 at 0.0000 0.0000 0.5000
C ×1 at 0.5000 0.5000 0.5000
S ×2 at 0.7338 0.5000 0.1836
S ×2 at 0.2236 0.0000 0.1821
Volume 168.0 Å³ per formula unit, formation energy -1121 kJ/mol

---

NaMgCu2O3
Space group Pmmm (No. 47), 7 atoms in the conventional cell
Cell: a = 3.053 Å, b = 3.606 Å, c = 7.567 Å
Na ×1 at 0.5000 0.0000 0.5000
Mg ×1 at 0.5000 0.0000 0.0000
Cu ×2 at 0.0000 0.5000 0.2501
O ×2 at 0.0000 0.0000 0.8238
O ×1 at 0.0000 0.5000 0.5000
Volume 83.3 Å³ per formula unit, formation energy -881 kJ/mol

---

NSe2O6
Space group P2_12_12_1 (No. 19), 36 atoms in the conventional cell
Cell: a = 5.467 Å, b = 6.687 Å, c = 15.749 Å
Se ×4 at 0.2599 0.6823 0.0892
Se ×4 at 0.3326 0.8072 0.7750
N ×4 at 0.7740 0.2187 0.1316
O ×4 at 0.2903 0.3015 0.9368
O ×4 at 0.0118 0.6038 0.0416
O ×4 at 0.4774 0.5173 0.0930
O ×4 at 0.3958 0.7443 0.6737
O ×4 at 0.1688 0.7432 0.1918
O ×4 at 0.1938 0.6152 0.8151
Volume 143.9 Å³ per formula unit, formation energy -271 kJ/mol

---

AgCrHfS4
Space group Pm (No. 6), 28 atoms in the conventional cell
Cell: a = 11.937 Å, b = 3.587 Å, c = 12.279 Å, β = 90.45 °
Hf ×1 at 0.9143 0.0000 0.9012
Hf ×1 at 0.6877 0.5000 0.1799
Hf ×1 at 0.3001 0.0000 0.8271
Hf ×1 at 0.2072 0.0000 0.3299
Cr ×1 at 0.0801 0.5000 0.0999
Cr ×1 at 0.5789 0.0000 0.4084
Cr ×1 at 0.4264 0.5000 0.5982
Cr ×1 at 0.7987 0.5000 0.6642
Ag ×1 at 0.4164 0.0000 0.1179
Ag ×1 at 0.5912 0.5000 0.8692
Ag ×1 at 0.9071 0.5000 0.3994
Ag ×1 at 0.0865 0.0000 0.6156
S ×1 at 0.6222 0.0000 0.0535
S ×1 at 0.3845 0.5000 0.9409
S ×1 at 0.1215 0.5000 0.4391
S ×1 at 0.8795 0.0000 0.5638
S ×1 at 0.8775 0.5000 0.0460
S ×1 at 0.1226 0.0000 0.9666
S ×1 at 0.3841 0.0000 0.4690
S ×1 at 0.6211 0.5000 0.5358
S ×1 at 0.2626 0.5000 0.1890
S ×1 at 0.7375 0.0000 0.7894
S ×1 at 0.7602 0.0000 0.3091
S ×1 at 0.2389 0.5000 0.6907
S ×1 at 0.0305 0.0000 0.2176
S ×1 at 0.9691 0.5000 0.7725
S ×1 at 0.5192 0.5000 0.2897
S ×1 at 0.4741 0.0000 0.7166
Volume 131.4 Å³ per formula unit, formation energy -705 kJ/mol

---

K4BaTa6Si4O26
Space group Cm (No. 8), 82 atoms in the conventional cell
Cell: a = 9.059 Å, b = 15.580 Å, c = 7.781 Å, β = 90.01 °
K ×4 at 0.3014 0.7009 0.0005
K ×4 at 0.7978 0.2019 0.5000
Ba ×2 at 0.3955 0.0000 0.5012
Ta ×4 at 0.6193 0.6201 0.7636
Ta ×4 at 0.6164 0.6192 0.2590
Ta ×2 at 0.7619 0.0000 0.2339
Ta ×2 at 0.7671 0.0000 0.7351
Si ×4 at 0.5002 0.1634 0.7907
Si ×4 at 0.4991 0.1633 0.2079
O ×2 at 0.1756 0.0000 0.2367
O ×2 at 0.7808 0.0000 0.4974
O ×4 at 0.3346 0.1518 0.7200
O ×4 at 0.3338 0.1519 0.2783
O ×4 at 0.6032 0.0884 0.7164
O ×4 at 0.6024 0.0882 0.2825
O ×4 at 0.5011 0.1625 0.9993
O ×4 at 0.4111 0.5908 0.7696
O ×4 at 0.4095 0.5908 0.2299
O ×4 at 0.5641 0.2548 0.2681
O ×4 at 0.5652 0.2549 0.7302
O ×4 at 0.1152 0.1144 0.5007
O ×4 at 0.6373 0.6389 0.0010
O ×2 at 0.1767 0.0000 0.7629
O ×2 at 0.7300 0.0000 0.9975
Volume 549.1 Å³ per formula unit, formation energy -12265 kJ/mol

---

RuH12C4NS2Cl3O3
Space group P2_1/c (No. 14), 104 atoms in the conventional cell
Cell: a = 8.698 Å, b = 11.752 Å, c = 13.350 Å, β = 113.81 °
H ×4 at 0.0873 0.9596 0.3699
H ×4 at 0.2601 0.8672 0.3888
H ×4 at 0.2728 0.0139 0.3569
H ×4 at 0.2471 0.1313 0.6306
H ×4 at 0.0724 0.0942 0.5044
H ×4 at 0.2439 0.1754 0.5009
H ×4 at 0.9519 0.6838 0.3005
H ×4 at 0.8856 0.6759 0.4120
H ×4 at 0.8594 0.5552 0.3264
H ×4 at 0.3412 0.4997 0.4006
H ×4 at 0.1906 0.5837 0.2926
H ×4 at 0.1365 0.4446 0.3249
Ru ×4 at 0.3431 0.7403 0.6511
C ×4 at 0.2233 0.9536 0.3984
C ×4 at 0.2072 0.1095 0.5444
C ×4 at 0.9374 0.6294 0.3622
C ×4 at 0.2093 0.5218 0.3572
S ×4 at 0.1377 0.5796 0.4538
S ×4 at 0.3186 0.9840 0.5409
N ×4 at 0.4384 0.7826 0.7859
Cl ×4 at 0.5904 0.7766 0.6241
Cl ×4 at 0.4324 0.5525 0.6994
Cl ×4 at 0.0793 0.7004 0.6564
O ×4 at 0.2422 0.6905 0.4906
O ×4 at 0.2354 0.8970 0.5912
O ×4 at 0.5082 0.8034 0.8769
Volume 312.1 Å³ per formula unit, formation energy -985 kJ/mol